Crystal structure (calculated, ±0.03 eV/atom)

### CsCrF4
Space group P-62m (No. 189), 18 atoms in the conventional cell
Cell: a = 9.524 Å, c = 3.859 Å
Cs ×3 at 0.0000 0.5728 0.0000; neighbours 13 F at 3.10–3.52 Å
Cr ×3 at 0.0000 0.2262 0.5000; neighbours 6 F at 1.85–1.94 Å
F ×6 at 0.1621 0.4409 0.5000; neighbours 1 Cr at 1.85 Å, 4 Cs at 3.10–3.23 Å
F ×3 at 0.8323 0.0000 0.5000; neighbours 2 Cr at 1.94 Å, 2 Cs at 3.14 Å
F ×3 at 0.2214 0.0000 0.0000; neighbours 2 Cr at 1.93 Å, 3 Cs at 3.35–3.52 Å
Volume 101.1 Å³ per formula unit, formation energy -3.078 eV/atom
Same arrangement of atoms: CsAlF4